## Relaxed crystal structure (calculated, ±0.7 kcal/mol per atom)

LiCoTiO4
Space group Imma (No. 74), 28 atoms in the conventional cell
Cell: a = 5.727 Å, b = 5.862 Å, c = 7.990 Å
Li ×4 at 0.5000 0.2500 0.1241; neighbours 4 O at 1.89–1.96 Å
Ti ×4 at 0.0000 0.5000 0.0000; neighbours 6 O at 1.94 Å
Co ×4 at 0.7500 0.2500 0.7500; neighbours 6 O at 1.93 Å
O ×8 at 0.2261 0.7500 0.0084; neighbours 1 Li at 1.89 Å, 1 Co at 1.93 Å, 2 Ti at 1.96 Å
O ×8 at 0.5000 0.4693 0.7423; neighbours 2 Co at 1.93 Å, 1 Ti at 1.94 Å, 1 Li at 1.96 Å
Volume 67.1 Å³ per formula unit, formation energy -387 kcal/mol